Crystal structures (calculated, ±0.05 eV/atom)

### SmNi2As2
Space group P4/nmm (No. 129), 10 atoms in the conventional cell, origin choice 2
Cell: a = 4.152 Å, c = 9.340 Å
Sm ×2 at 0.7500 0.7500 0.2487; neighbours 9 Ni at 3.12–3.46 Å, 9 As at 3.13–3.54 Å, 4 Sm at 4.15 Å
Ni ×2 at 0.7500 0.2500 0.0000; neighbours 4 As at 2.41 Å, 4 Ni at 2.94 Å, 4 Sm at 3.12 Å
Ni ×2 at 0.7500 0.7500 0.6187; neighbours 5 As at 2.34 Å, 5 Sm at 3.19–3.46 Å
As ×2 at 0.7500 0.2500 0.5000; neighbours 4 Ni at 2.35 Å, 4 Sm at 3.13 Å
As ×2 at 0.7500 0.7500 0.8693; neighbours 5 Ni at 2.34–2.41 Å, 5 Sm at 3.14–3.54 Å
Volume 80.5 Å³ per formula unit, formation energy -0.936 eV/atom
Same arrangement of atoms: CePt2Si2, CeIr2Ge2, PrNi2As2, NdNi2As2

---

### Sm6Ni20As13
Space group P-6 (No. 174), 39 atoms in the conventional cell
Cell: a = 13.110 Å, c = 3.884 Å
Sm ×3 at 0.5195 0.1362 0.0000; neighbours 8 As at 2.98–3.89 Å, 10 Ni at 3.03–3.23 Å, 4 Sm at 3.88–4.03 Å
Sm ×3 at 0.0539 0.8544 0.5000; neighbours 8 As at 2.95–3.83 Å, 10 Ni at 3.04–3.66 Å, 4 Sm at 3.88–4.06 Å
Ni ×3 at 0.4215 0.8647 0.0000; neighbours 4 As at 2.25–2.41 Å, 7 Ni at 2.52–2.81 Å, 1 Sm at 3.12 Å
Ni ×1 at 0.6667 0.3333 0.5000; neighbours 3 As at 2.32 Å, 6 Sm at 3.03 Å
Ni ×3 at 0.2512 0.7326 0.5000; neighbours 5 As at 2.42–2.67 Å, 9 Ni at 2.65–3.02 Å, 1 Sm at 3.66 Å
Ni ×1 at 0.0000 0.0000 0.0000; neighbours 3 As at 2.31 Å, 6 Sm at 3.04 Å
Ni ×3 at 0.7468 0.1020 0.0000; neighbours 4 As at 2.37–2.39 Å, 4 Ni at 2.78–2.80 Å, 4 Sm at 3.14–3.23 Å
Ni ×3 at 0.5767 0.9807 0.5000; neighbours 4 As at 2.39–2.41 Å, 5 Ni at 2.65–2.78 Å, 3 Sm at 3.17–3.18 Å
Ni ×3 at 0.7707 0.6885 0.5000; neighbours 4 As at 2.36–2.40 Å, 4 Ni at 2.77–2.80 Å, 4 Sm at 3.13–3.23 Å
Ni ×3 at 0.2577 0.9123 0.0000; neighbours 4 As at 2.35–2.40 Å, 5 Ni at 2.52–3.02 Å, 3 Sm at 3.08–3.21 Å
As ×3 at 0.7175 0.1875 0.5000; neighbours 5 Ni at 2.32–2.40 Å, 5 Sm at 3.02–3.83 Å
As ×3 at 0.3772 0.9440 0.5000; neighbours 7 Ni at 2.36–2.42 Å, 3 Sm at 2.98–3.79 Å
As ×3 at 0.8576 0.8034 0.0000; neighbours 5 Ni at 2.31–2.39 Å, 5 Sm at 3.02–3.81 Å
As ×3 at 0.1035 0.7153 0.0000; neighbours 7 Ni at 2.32–2.67 Å, 3 Sm at 2.95–3.89 Å
As ×1 at 0.3333 0.6667 0.0000; neighbours 9 Ni at 2.25–2.57 Å
Volume 578.1 Å³ per formula unit, formation energy -0.805 eV/atom
Same arrangement of atoms: Ce6Ni20P13, Pr6Ni20P13

---

### Tb2NiAs2
Space group P6_3/mmc (No. 194), 10 atoms in the conventional cell
Cell: a = 4.087 Å, c = 14.130 Å
Tb ×4 at 0.6667 0.3333 0.8828; neighbours 6 As at 2.88–3.02 Å, 3 Ni at 3.02 Å, 10 Tb at 3.75–4.09 Å
Ni ×2 at 0.0000 0.0000 0.7500; neighbours 3 As at 2.36 Å, 6 Tb at 3.02 Å
As ×2 at 0.0000 0.0000 0.0000; neighbours 6 Tb at 2.88 Å
As ×2 at 0.6667 0.3333 0.2500; neighbours 3 Ni at 2.36 Å, 6 Tb at 3.02 Å
Volume 102.2 Å³ per formula unit, formation energy -1.412 eV/atom
Same arrangement of atoms: Dy2NiAs2, Zr2NiP2, Er2NiAs2

---

### Tb2Ni12As7
Space group P-6 (No. 174), 21 atoms in the conventional cell
Cell: a = 9.338 Å, c = 3.786 Å
Tb ×1 at 0.3333 0.6667 0.0000; neighbours 6 As at 2.96 Å, 12 Ni at 3.12–3.26 Å, 2 Tb at 3.79 Å
Tb ×1 at 0.6667 0.3333 0.5000; neighbours 9 As at 2.95–3.85 Å, 12 Ni at 3.05–3.68 Å, 2 Tb at 3.79 Å
Ni ×3 at 0.3782 0.4267 0.5000; neighbours 4 As at 2.35–2.41 Å, 5 Ni at 2.65–2.72 Å, 3 Tb at 3.12–3.22 Å
Ni ×3 at 0.4371 0.0564 0.0000; neighbours 4 As at 2.32–2.39 Å, 5 Ni at 2.55–2.99 Å, 3 Tb at 3.05–3.26 Å
Ni ×3 at 0.2119 0.0966 0.5000; neighbours 5 As at 2.43–2.61 Å, 9 Ni at 2.67–2.99 Å, 1 Tb at 3.68 Å
Ni ×3 at 0.1518 0.2790 0.0000; neighbours 4 As at 2.26–2.37 Å, 7 Ni at 2.55–2.78 Å, 1 Tb at 3.14 Å
As ×1 at 0.0000 0.0000 0.0000; neighbours 9 Ni at 2.26–2.55 Å
As ×3 at 0.1106 0.4070 0.5000; neighbours 7 Ni at 2.35–2.43 Å, 3 Tb at 2.96–3.85 Å
As ×3 at 0.4047 0.2874 0.0000; neighbours 7 Ni at 2.32–2.61 Å, 2 Tb at 2.95 Å
Volume 285.8 Å³ per formula unit, formation energy -0.639 eV/atom

---

### Tb5Zr3Ni16As12
Space group P-62m (No. 189), 36 atoms in the conventional cell
Cell: a = 12.714 Å, c = 3.887 Å
Tb ×3 at 0.8156 0.0000 0.0000; neighbours 8 As at 2.94–3.83 Å, 10 Ni at 3.05–3.31 Å, 4 Tb at 3.89–4.06 Å
Tb ×2 at 0.3333 0.6667 0.5000; neighbours 6 As at 2.96 Å, 9 Ni at 3.20 Å, 3 Zr at 3.76 Å, 2 Tb at 3.89 Å
Zr ×3 at 0.4349 0.0000 0.5000; neighbours 6 As at 2.64–3.26 Å, 8 Ni at 2.79–2.97 Å, 2 Tb at 3.76 Å, 2 Zr at 3.89 Å
Ni ×3 at 0.2772 0.0000 0.0000; neighbours 4 As at 2.32–2.40 Å, 2 Zr at 2.79 Å, 4 Ni at 2.81 Å, 2 Tb at 3.11 Å
Ni ×6 at 0.6239 0.8077 0.5000; neighbours 4 As at 2.34–2.43 Å, 4 Ni at 2.78–2.81 Å, 1 Zr at 2.79 Å, 3 Tb at 3.12–3.20 Å
Ni ×6 at 0.5165 0.8792 0.0000; neighbours 4 As at 2.39–2.50 Å, 3 Ni at 2.66–2.78 Å, 2 Zr at 2.97 Å, 3 Tb at 3.20–3.31 Å
Ni ×1 at 0.0000 0.0000 0.5000; neighbours 3 As at 2.26 Å, 6 Tb at 3.05 Å
As ×3 at 0.1781 0.0000 0.5000; neighbours 5 Ni at 2.26–2.43 Å, 4 Tb at 3.02 Å, 1 Zr at 3.26 Å
As ×6 at 0.5206 0.6930 0.0000; neighbours 5 Ni at 2.39 Å, 2 Zr at 2.77 Å, 3 Tb at 2.96–3.83 Å
As ×3 at 0.6426 0.0000 0.5000; neighbours 6 Ni at 2.34–2.50 Å, 1 Zr at 2.64 Å, 2 Tb at 2.94 Å
Volume 544.2 Å³ per formula unit, formation energy -0.961 eV/atom
Same arrangement of atoms: Nd5Zr3Ni16As12, Pr5Zr3Ni16As12, Dy5Zr3Ni16As12

---

### TiNiAs
Space group Pnma (No. 62), 12 atoms in the conventional cell
Cell: a = 6.207 Å, b = 3.709 Å, c = 7.119 Å
Ti ×4 at 0.0255 0.7500 0.3218; neighbours 5 As at 2.61–2.67 Å, 6 Ni at 2.82–2.91 Å, 6 Ti at 3.16–3.71 Å
Ni ×4 at 0.1478 0.7500 0.9361; neighbours 4 As at 2.34–2.40 Å, 2 Ni at 2.76 Å, 6 Ti at 2.82–2.91 Å
As ×4 at 0.2667 0.7500 0.6221; neighbours 4 Ni at 2.34–2.40 Å, 5 Ti at 2.61–2.67 Å
Volume 41.0 Å³ per formula unit, formation energy -0.874 eV/atom

---

### TmNiAs
Space group P6_3/mmc (No. 194), 12 atoms in the conventional cell
Cell: a = 4.023 Å, c = 14.839 Å
Tm ×2 at 0.0000 0.0000 0.7500; neighbours 6 Ni at 2.89 Å, 6 As at 3.02 Å, 8 Tm at 3.71–4.02 Å
Tm ×2 at 0.0000 0.0000 0.5000; neighbours 6 As at 2.93 Å, 6 Ni at 3.06 Å, 8 Tm at 3.71–4.02 Å
Ni ×4 at 0.6667 0.3333 0.6341; neighbours 3 As at 2.33 Å, 6 Tm at 2.89–3.06 Å
As ×4 at 0.6667 0.3333 0.1202; neighbours 3 Ni at 2.33 Å, 6 Tm at 2.93–3.02 Å
Volume 52.0 Å³ per formula unit, formation energy -1.169 eV/atom
Same arrangement of atoms: SmPtAs, TmNiP, ErNiP, UNiAs

---

### Tm2Ni12As7
Space group P-6 (No. 174), 21 atoms in the conventional cell
Cell: a = 9.325 Å, c = 3.755 Å
Tm ×1 at 0.6667 0.3333 0.0000; neighbours 6 As at 2.92 Å, 12 Ni at 3.10–3.26 Å, 2 Tm at 3.75 Å
Tm ×1 at 0.0000 0.0000 0.5000; neighbours 9 As at 2.92–3.86 Å, 12 Ni at 3.04–3.66 Å, 2 Tm at 3.75 Å
Ni ×3 at 0.4866 0.9462 0.0000; neighbours 4 As at 2.26–2.36 Å, 7 Ni at 2.56–2.78 Å, 1 Tm at 3.13 Å
Ni ×3 at 0.7124 0.0944 0.5000; neighbours 4 As at 2.33–2.39 Å, 5 Ni at 2.64–2.70 Å, 3 Tm at 3.10–3.21 Å
Ni ×3 at 0.7710 0.7234 0.0000; neighbours 4 As at 2.31–2.39 Å, 5 Ni at 2.56–2.97 Å, 3 Tm at 3.04–3.26 Å
Ni ×3 at 0.5466 0.7626 0.5000; neighbours 5 As at 2.43–2.60 Å, 9 Ni at 2.68–2.99 Å, 1 Tm at 3.66 Å
As ×1 at 0.3333 0.6667 0.0000; neighbours 9 Ni at 2.26–2.55 Å
As ×3 at 0.4470 0.0763 0.5000; neighbours 7 Ni at 2.33–2.43 Å, 3 Tm at 2.92–3.86 Å
As ×3 at 0.7401 0.9537 0.0000; neighbours 7 Ni at 2.31–2.60 Å, 2 Tm at 2.92 Å
Volume 282.7 Å³ per formula unit, formation energy -0.627 eV/atom


Ni11As8 polymorphs (±7 meV/atom)

a) C2/c, 253.6 Å³ per formula unit, energy above the lowest 0 meV/atom
   Ni: 5 to 6 As at 2.29–2.64 Å, 4 to 5 Ni at 2.48–2.81 Å
   As: 7 Ni at 2.29–2.64 Å
b) P4_12_12, 253.6 Å³ per formula unit, energy above the lowest 0 meV/atom
   Ni: 5 to 6 As at 2.28–2.64 Å, 4 to 5 Ni at 2.48–2.81 Å
   As: 7 Ni at 2.28–2.64 Å


NiAs polymorphs (±0.3 kcal/mol)

1) P6_3/mmc, 30.0 Å³ per formula unit, relative energy 18.4 kcal/mol; a = 3.515 Å, c = 5.600 Å
   Ni (0.333, 0.667, 0.250): 6 As at 2.47 Å
   As (0.000, 0.000, 0.000): 6 Ni at 2.47 Å, 2 As at 2.80 Å
2) P6_3/mmc, 28.2 Å³ per formula unit, relative energy 0.0 kcal/mol; a = 3.616 Å, c = 4.989 Å
   Ni (0.000, 0.000, 0.000): 6 As at 2.43 Å, 2 Ni at 2.49 Å
   As (0.333, 0.667, 0.250): 6 Ni at 2.43 Å


Ni17As6O32 polymorphs (±8 kcal/mol)

A) P2/m, 556.5 Å³ per formula unit, energy above the lowest 6.0 kcal/mol; a = 9.767 Å, b = 5.946 Å, c = 10.239 Å, β = 110.6 °
   Ni: 6 O at 1.97–2.18 Å
   As: 4 to 6 O at 1.67–1.84 Å
   O: 0 to 1 As at 1.67–1.84 Å, 2 to 6 Ni at 1.97–2.18 Å

B) P2_1/c, 556.9 Å³ per formula unit, energy above the lowest 0.0 kcal/mol; a = 9.760 Å, b = 11.839 Å, c = 10.290 Å, β = 110.5 °
   Ni: 6 O at 1.98–2.15 Å
   As: 4 to 6 O at 1.67–1.87 Å
   O: 0 to 1 As at 1.67–1.87 Å, 2 to 6 Ni at 1.98–2.15 Å